Mixtures of solids and their lowest-energy products at 0 K (computed)

WBr6 + MnBr2: no products of lower energy found
Na2S + In: no products of lower energy found
4 FeSe + 2 Sn -> 3 Fe + FeSe2 + 2 SnSe   -88 ± 40 kJ/mol
PrCl3 + Th: no products of lower energy found
DyF3 + Ta: no products of lower energy found
HfTe2 + 2 Sr -> Hf + 2 SrTe   -494 ± 18 kJ/mol
Bi2Te3 + 3 Ni -> 2 Bi + 3 NiTe   -82 ± 30 kJ/mol
NdN + Sm -> Nd + SmN   -14 ± 20 kJ/mol

GeI2 + LuI3: no products of lower energy found
CuCl2 + SiCl4: no products of lower energy found